Crystal structures (calculated, from a machine-learned potential, ±1.5 kcal/mol per atom)

### CdCuN
Space group P-6m2 (No. 187), 3 atoms in the conventional cell
Cell: a = 3.878 Å, c = 3.687 Å
Cd ×1 at 0.0000 0.0000 0.0000; neighbours 3 N at 2.24 Å
Cu ×1 at 0.6667 0.3333 0.5000; neighbours 2 N at 1.84 Å
N ×1 at 0.6667 0.3333 0.0000; neighbours 2 Cu at 1.84 Å, 3 Cd at 2.24 Å
Volume 48.0 Å³ per formula unit, formation energy 24 kcal/mol

### AcRh2Hg
Space group Fm-3m (No. 225), 16 atoms in the conventional cell
Cell: a = 6.827 Å
Ac ×4 at 0.0000 0.0000 0.5000; neighbours 8 Rh at 2.96 Å, 6 Hg at 3.41 Å, 12 Ac at 4.83 Å
Hg ×4 at 0.0000 0.0000 0.0000; neighbours 8 Rh at 2.96 Å, 6 Ac at 3.41 Å
Rh ×8 at 0.2500 0.7500 0.7500; neighbours 4 Ac at 2.96 Å, 4 Hg at 2.96 Å, 6 Rh at 3.41 Å
Volume 79.5 Å³ per formula unit, formation energy -32 kcal/mol
Same arrangement of atoms: YThRu2, ErRh2Cd, LuRh2In, PmRh2Bi

### PtF5
Space group P2_1/c (No. 14), 48 atoms in the conventional cell
Cell: a = 5.410 Å, b = 9.835 Å, c = 12.277 Å, β = 99.32 °
Pt ×4 at 0.4957 0.2495 0.5006; neighbours 6 F at 1.83–2.03 Å
Pt ×4 at 0.8038 0.0006 0.6999; neighbours 6 F at 1.83–2.03 Å
F ×4 at 0.6045 0.8346 0.6508; neighbours 2 Pt at 1.99–2.03 Å
F ×4 at 0.9873 0.1522 0.7469; neighbours 1 Pt at 1.83 Å
F ×4 at 0.3077 0.3991 0.4529; neighbours 1 Pt at 1.83 Å
F ×4 at 0.5914 0.3275 0.6384; neighbours 1 Pt at 1.85 Å
F ×4 at 0.2263 0.3361 0.0478; neighbours 1 Pt at 1.86 Å
F ×4 at 0.6982 0.0846 0.5488; neighbours 2 Pt at 1.99–2.03 Å
F ×4 at 0.9259 0.4206 0.8505; neighbours 1 Pt at 1.85 Å
F ×4 at 0.0995 0.0800 0.1635; neighbours 1 Pt at 1.85 Å
F ×4 at 0.5191 0.0707 0.7449; neighbours 1 Pt at 1.85 Å
F ×4 at 0.7782 0.3202 0.4546; neighbours 1 Pt at 1.85 Å
Volume 80.6 Å³ per formula unit, formation energy -145 kcal/mol